# Relaxed crystal structures (calculated, from a machine-learned potential, ±5 kJ/mol per atom)

Be12W
Space group I4/mmm (No. 139), 26 atoms in the conventional cell
Cell: a = 7.184 Å, c = 4.204 Å
Be ×8 at 0.5000 0.1491 0.5000; neighbours 9 Be at 2.14–2.34 Å, 1 W at 2.52 Å
Be ×8 at 0.2500 0.7500 0.7500; neighbours 10 Be at 2.10–2.20 Å, 2 W at 2.75 Å
Be ×8 at 0.5000 0.7107 0.0000; neighbours 10 Be at 2.10–2.34 Å, 2 W at 2.59 Å
W ×2 at 0.0000 0.0000 0.0000; neighbours 20 Be at 2.52–2.75 Å
Volume 108.5 Å³ per formula unit, formation energy -110 kJ/mol
Same arrangement of atoms: Mg12Pr, HoZn12, ScZn12, ErZn12

---

NaPrHf2O6
Space group Cm (No. 8), 20 atoms in the conventional cell
Cell: a = 8.047 Å, b = 7.986 Å, c = 5.679 Å, β = 134.50 °
Na ×2 at 0.9938 0.5000 0.9817; neighbours 7 O at 2.39–3.00 Å
Pr ×2 at 0.4868 0.5000 0.0080; neighbours 11 O at 2.31–3.29 Å
Hf ×4 at 0.9986 0.2522 0.5009; neighbours 6 O at 2.05–2.11 Å
O ×2 at 0.0296 0.5000 0.4366; neighbours 2 Hf at 2.06 Å, 1 Na at 2.39 Å, 2 Pr at 2.71–3.18 Å
O ×2 at 0.5005 0.5000 0.6147; neighbours 2 Hf at 2.11 Å, 1 Pr at 2.31 Å, 2 Na at 2.92–3.00 Å
O ×4 at 0.7388 0.3117 0.4773; neighbours 2 Hf at 2.05–2.09 Å, 2 Pr at 2.43–3.29 Å, 1 Na at 2.54 Å
O ×4 at 0.2575 0.3022 0.0015; neighbours 2 Hf at 2.07 Å, 2 Pr at 2.41–3.27 Å, 1 Na at 2.58 Å
Volume 130.2 Å³ per formula unit, formation energy -3424 kJ/mol

---

YErAl2O6
Space group Pmc2_1 (No. 26), 20 atoms in the conventional cell
Cell: a = 7.325 Å, b = 5.148 Å, c = 5.315 Å
Y ×2 at 0.0000 0.2626 0.5552; neighbours 10 O at 2.24–3.11 Å
Er ×2 at 0.5000 0.2372 0.4438; neighbours 10 O at 2.23–3.12 Å
Al ×4 at 0.7493 0.7495 0.4999; neighbours 6 O at 1.88–1.92 Å
O ×4 at 0.7939 0.5461 0.7951; neighbours 2 Al at 1.90–1.91 Å, 2 Y at 2.27–2.46 Å, 1 Er at 2.55 Å
O ×4 at 0.2959 0.9541 0.2048; neighbours 2 Al at 1.90–1.92 Å, 2 Er at 2.27–2.44 Å, 1 Y at 2.56 Å
O ×2 at 0.0000 0.1659 0.9779; neighbours 2 Al at 1.89 Å, 4 Y at 2.24–3.11 Å
O ×2 at 0.5000 0.3368 0.0235; neighbours 2 Al at 1.88 Å, 4 Er at 2.23–3.12 Å
Volume 100.2 Å³ per formula unit, formation energy -3650 kJ/mol

---

Ga2B3O8
Space group Cmce (No. 64), 104 atoms in the conventional cell
Cell: a = 10.556 Å, b = 7.397 Å, c = 10.519 Å
Ga ×8 at 0.5000 0.1997 0.6286; neighbours 6 O at 1.91–2.03 Å
Ga ×8 at 0.6600 0.5000 0.5000; neighbours 6 O at 1.89–2.07 Å
B ×16 at 0.6227 0.8429 0.6299; neighbours 4 O at 1.43–1.50 Å
B ×8 at 0.7500 0.5980 0.7500; neighbours 4 O at 1.48 Å
O ×16 at 0.7733 0.5187 0.3613; neighbours 2 B at 1.48–1.50 Å, 1 Ga at 1.89 Å
O ×16 at 0.6258 0.7564 0.5084; neighbours 1 B at 1.43 Å, 2 Ga at 1.93–1.99 Å
O ×8 at 0.5000 0.9421 0.6460; neighbours 2 B at 1.50 Å, 1 Ga at 1.91 Å
O ×16 at 0.6352 0.7109 0.7347; neighbours 2 B at 1.48 Å, 1 Ga at 2.03 Å
O ×8 at 0.5000 0.4634 0.6100; neighbours 3 Ga at 1.96–2.07 Å
Volume 102.7 Å³ per formula unit, formation energy -2938 kJ/mol

---

Na3AlF6
Space group Fm-3m (No. 225), 40 atoms in the conventional cell
Cell: a = 7.843 Å
Na ×8 at 0.2500 0.7500 0.2500; neighbours 12 F at 2.78 Å
Na ×4 at 0.0000 0.0000 0.0000; neighbours 6 F at 2.13 Å
Al ×4 at 0.0000 0.0000 0.5000; neighbours 6 F at 1.79 Å
F ×24 at 0.5000 0.0000 0.2278; neighbours 1 Al at 1.79 Å, 5 Na at 2.13–2.78 Å
Volume 120.6 Å³ per formula unit, formation energy -3257 kJ/mol
Same arrangement of atoms: K3HoCl6, Rb3IrF6, Na3ScF6, K3MoI6

---

MgO
Space group P-6m2 (No. 187), 2 atoms in the conventional cell
Cell: a = 2.890 Å, c = 2.638 Å
Mg ×1 at 0.3333 0.6667 0.0000; neighbours 6 O at 2.13 Å
O ×1 at 0.6667 0.3333 0.5000; neighbours 6 Mg at 2.13 Å
Volume 19.1 Å³ per formula unit, formation energy -529 kJ/mol
Same arrangement of atoms: CdN, ZrN

---

CHNO
Space group C2/c (No. 15), 48 atoms in the conventional cell
Cell: a = 11.713 Å, b = 6.774 Å, c = 8.048 Å, β = 133.19 °
H ×8 at 0.8181 0.3144 0.7333; neighbours 1 N at 1.02 Å
H ×4 at 0.0000 0.8358 0.7500; neighbours 1 N at 1.02 Å
C ×8 at 0.1091 0.5916 0.7619; neighbours 1 O at 1.22 Å, 2 N at 1.37 Å
C ×4 at 0.5000 0.2201 0.2500; neighbours 1 O at 1.21 Å, 2 N at 1.37 Å
N ×8 at 0.1050 0.3893 0.7637; neighbours 1 H at 1.02 Å, 2 C at 1.37 Å
N ×4 at 0.5000 0.8150 0.2500; neighbours 1 H at 1.02 Å, 2 C at 1.37 Å
O ×8 at 0.7983 0.6810 0.7325; neighbours 1 C at 1.22 Å
O ×4 at 0.5000 0.6012 0.7500; neighbours 1 C at 1.21 Å
Volume 38.8 Å³ per formula unit, formation energy -253 kJ/mol

---

WPO2
Space group C2 (No. 5), 32 atoms in the conventional cell
Cell: a = 9.120 Å, b = 9.549 Å, c = 6.427 Å, β = 129.99 °
P ×4 at 0.3391 0.1369 0.0322; neighbours 1 O at 1.64 Å, 1 P at 2.30 Å
P ×4 at 0.6958 0.8310 0.0437; neighbours 1 O at 1.75 Å, 1 P at 2.30 Å, 1 W at 2.46 Å
W ×4 at 0.5297 0.6045 0.2342; neighbours 5 O at 1.88–2.47 Å, 2 W at 2.69–2.71 Å
W ×4 at 0.3083 0.9549 0.2959; neighbours 4 O at 1.92–2.33 Å, 1 P at 2.46 Å, 2 W at 2.71 Å
O ×4 at 0.2906 0.1400 0.4231; neighbours 2 W at 1.88–2.00 Å
O ×4 at 0.1149 0.9127 0.3221; neighbours 2 W at 1.92 Å
O ×4 at 0.5003 0.8247 0.6953; neighbours 1 P at 1.75 Å, 3 W at 2.11–2.33 Å
O ×4 at 0.8342 0.0953 0.2870; neighbours 1 P at 1.64 Å, 2 W at 2.02–2.47 Å
Volume 53.6 Å³ per formula unit, formation energy -355 kJ/mol